Crystal structure (computed, ±5 kJ/mol per atom)

K6H6N2S6O23
Space group C2/c (No. 15), 172 atoms in the conventional cell
Cell: a = 28.415 Å, b = 6.629 Å, c = 13.880 Å, β = 117.34 °
K ×8 at 0.0824 0.6382 0.5936; neighbours 7 O at 2.69–2.94 Å
K ×8 at 0.0721 0.8496 0.2619; neighbours 8 O at 2.60–3.09 Å
K ×8 at 0.2325 0.9734 0.8855; neighbours 9 O at 2.70–3.48 Å
H ×8 at 0.0166 0.4838 0.3116; neighbours 1 O at 0.96 Å
H ×8 at 0.1724 0.2923 0.7087; neighbours 1 O at 0.97 Å
H ×8 at 0.1822 0.4215 0.8080; neighbours 1 O at 0.97 Å
S ×8 at 0.1263 0.3525 0.4026; neighbours 3 O at 1.44 Å, 1 N at 1.74 Å
S ×8 at 0.0546 0.1338 0.4721; neighbours 3 O at 1.44 Å, 1 N at 1.74 Å
S ×8 at 0.1957 0.9589 0.6099; neighbours 4 O at 1.44–1.66 Å
N ×8 at 0.1184 0.1962 0.4945; neighbours 1 O at 1.43 Å, 2 S at 1.74 Å
O ×8 at 0.1824 0.3370 0.4358; neighbours 1 S at 1.45 Å, 2 K at 2.70–2.77 Å
O ×8 at 0.1097 0.5452 0.4242; neighbours 1 S at 1.44 Å, 2 K at 2.84–2.86 Å
O ×8 at 0.0937 0.2703 0.2959; neighbours 1 S at 1.45 Å, 2 K at 2.74–2.85 Å
O ×8 at 0.0653 0.0390 0.5735; neighbours 1 S at 1.44 Å, 2 K at 2.64–2.69 Å
O ×8 at 0.0318 0.9996 0.3807; neighbours 1 S at 1.44 Å, 2 K at 2.60–2.87 Å
O ×8 at 0.0294 0.3293 0.4551; neighbours 1 S at 1.45 Å, 2 K at 2.74–2.94 Å
O ×8 at 0.2166 0.1502 0.6620; neighbours 1 S at 1.45 Å, 2 K at 2.83–3.15 Å
O ×8 at 0.2282 0.8559 0.5706; neighbours 1 S at 1.44 Å, 2 K at 2.72–2.86 Å
O ×8 at 0.1763 0.8344 0.6690; neighbours 1 S at 1.44 Å, 2 K at 2.71–2.83 Å
O ×8 at 0.1434 0.0104 0.4928; neighbours 1 N at 1.43 Å, 1 S at 1.66 Å, 2 K at 3.09–3.48 Å
O ×4 at 0.5000 0.0727 0.2500; neighbours 2 H at 0.96 Å, 2 K at 2.70 Å
O ×8 at 0.1550 0.3470 0.7489; neighbours 2 H at 0.97 Å, 3 K at 2.77–3.28 Å
Volume 580.6 Å³ per formula unit, formation energy -6340 kJ/mol

---

Crystal structures (±0.03 eV/atom)

CdNb6Br16O18
Space group Fd-3m (No. 227), 328 atoms in the conventional cell, origin choice 2
Cell: a = 20.116 Å
Nb ×48 at 0.3750 0.3750 0.7201; neighbours 1 O at 1.67 Å, 4 Br at 2.61 Å
Cd ×8 at 0.6250 0.6250 0.6250; neighbours 4 Br at 2.62 Å
Br ×96 at 0.8718 0.7485 0.7485; neighbours 2 Nb at 2.61 Å
Br ×32 at 0.7003 0.5497 0.5497; neighbours 1 Cd at 2.62 Å
O ×48 at 0.8750 0.8750 0.6372; neighbours 1 Nb at 1.67 Å
O ×96 at 0.5611 0.7676 0.7676; neighbours 2 O at 1.43 Å
Volume 1017.5 Å³ per formula unit, formation energy -0.632 eV/atom

K2CeS3O13
Space group C2 (No. 5), 152 atoms in the conventional cell
Cell: a = 20.586 Å, b = 7.046 Å, c = 17.596 Å, β = 122.19 °
K ×4 at 0.3610 0.7971 0.2107; neighbours 10 O at 2.65–3.09 Å
K ×4 at 0.7228 0.3080 0.3378; neighbours 9 O at 2.56–3.02 Å
K ×2 at 0.0000 0.9883 0.5000; neighbours 12 O at 2.83–3.49 Å
K ×2 at 0.5000 0.9263 0.0000; neighbours 10 O at 2.63–3.26 Å
K ×4 at 0.7278 0.7806 0.2267; neighbours 10 O at 2.64–3.43 Å
Ce ×4 at 0.5859 0.0162 0.4155; neighbours 9 O at 2.26–2.63 Å
Ce ×4 at 0.3752 0.2983 0.0785; neighbours 9 O at 2.28–2.68 Å
S ×4 at 0.5436 0.9939 0.2213; neighbours 4 O at 1.43–1.50 Å
S ×4 at 0.4328 0.3502 0.2761; neighbours 4 O at 1.44–1.49 Å
S ×4 at 0.8997 0.4690 0.4047; neighbours 4 O at 1.44–1.50 Å
S ×4 at 0.7600 0.8156 0.4437; neighbours 4 O at 1.44–1.52 Å
S ×4 at 0.6653 0.2939 0.1138; neighbours 4 O at 1.44–1.52 Å
S ×4 at 0.3253 0.7986 0.0023; neighbours 4 O at 1.44–1.49 Å
O ×4 at 0.5048 0.9050 0.2642; neighbours 1 S at 1.50 Å, 1 Ce at 2.40 Å, 1 K at 2.69 Å
O ×4 at 0.5676 0.8573 0.1807; neighbours 1 S at 1.43 Å, 2 K at 2.75–3.00 Å
O ×4 at 0.6093 0.0919 0.2995; neighbours 1 S at 1.49 Å, 1 Ce at 2.39 Å, 1 K at 2.56 Å
O ×4 at 0.4930 0.1380 0.1546; neighbours 1 S at 1.48 Å, 1 Ce at 2.34 Å, 1 K at 3.17 Å
O ×4 at 0.3865 0.1913 0.2163; neighbours 1 S at 1.48 Å, 1 Ce at 2.43 Å, 2 K at 2.82–3.43 Å
O ×4 at 0.8932 0.9570 0.3094; neighbours 1 S at 1.44 Å, 3 K at 2.82–3.16 Å
O ×4 at 0.4482 0.4692 0.2173; neighbours 1 S at 1.49 Å, 1 Ce at 2.40 Å, 1 K at 2.89 Å
O ×4 at 0.5064 0.2784 0.3532; neighbours 1 S at 1.48 Å, 1 Ce at 2.32 Å, 1 K at 3.04 Å
O ×4 at 0.4642 0.9148 0.3951; neighbours 1 S at 1.48 Å, 1 Ce at 2.44 Å, 2 K at 2.90–3.40 Å
O ×4 at 0.9175 0.6442 0.4599; neighbours 1 S at 1.49 Å, 1 Ce at 2.41 Å, 1 K at 2.83 Å
O ×4 at 0.8902 0.3222 0.4595; neighbours 1 S at 1.50 Å, 1 Ce at 2.41 Å, 2 K at 2.93–3.07 Å
O ×4 at 0.8303 0.4875 0.3176; neighbours 1 S at 1.44 Å, 3 K at 2.65–2.77 Å
O ×4 at 0.7819 0.9832 0.4160; neighbours 1 S at 1.44 Å, 2 K at 2.61–3.23 Å
O ×4 at 0.3261 0.2515 0.5335; neighbours 1 S at 1.50 Å, 1 Ce at 2.26 Å, 1 K at 2.96 Å
O ×4 at 0.6973 0.8604 0.4617; neighbours 1 S at 1.52 Å, 1 Ce at 2.27 Å, 1 K at 3.02 Å
O ×4 at 0.7338 0.6624 0.3795; neighbours 1 S at 1.44 Å, 2 K at 2.58–2.75 Å
O ×4 at 0.7100 0.3663 0.0736; neighbours 1 S at 1.52 Å, 1 Ce at 2.34 Å, 1 K at 2.78 Å
O ×4 at 0.5932 0.2271 0.0287; neighbours 1 S at 1.52 Å, 1 Ce at 2.35 Å, 1 K at 2.72 Å
O ×4 at 0.7068 0.1380 0.1739; neighbours 1 S at 1.45 Å, 3 K at 2.64–3.09 Å
O ×4 at 0.6484 0.4430 0.1565; neighbours 1 S at 1.44 Å, 2 K at 2.78–2.87 Å
O ×4 at 0.2413 0.8021 0.9352; neighbours 1 S at 1.49 Å, 1 Ce at 2.28 Å, 1 K at 3.24 Å
O ×4 at 0.3434 0.6367 0.0639; neighbours 1 S at 1.48 Å, 1 Ce at 2.45 Å, 1 K at 2.66 Å
O ×4 at 0.3444 0.9754 0.0565; neighbours 1 S at 1.49 Å, 1 Ce at 2.34 Å, 1 K at 2.84 Å
O ×4 at 0.3666 0.7855 0.9575; neighbours 1 S at 1.44 Å, 2 K at 2.63–2.75 Å
O ×4 at 0.4778 0.5197 0.0714; neighbours 1 Ce at 2.68 Å, 1 K at 3.26 Å
O ×4 at 0.5892 0.6493 0.3898; neighbours 1 Ce at 2.63 Å, 1 K at 3.49 Å
Volume 270.0 Å³ per formula unit, formation energy -1.926 eV/atom